## Relaxed crystal structure (calculated, machine-learned potential, ±0.7 kcal/mol per atom)

Li2Mn3O4F3
Space group P1 (No. 1), 24 atoms in the conventional cell
Cell: a = 6.011 Å, b = 6.581 Å, c = 7.765 Å, α = 65.06 °, β = 67.61 °, γ = 79.00 °
Li ×1 at 0.2972 0.8563 0.4539; neighbours 2 F at 1.93–2.00 Å, 2 O at 1.99–2.04 Å
Li ×1 at 0.1661 0.2843 0.0686; neighbours 5 O at 2.00–2.43 Å, 1 F at 2.08 Å
Li ×1 at 0.8672 0.7026 0.9454; neighbours 3 F at 1.91–2.26 Å, 3 O at 2.09–2.21 Å
Li ×1 at 0.6555 0.1640 0.5270; neighbours 3 F at 1.86–1.92 Å, 1 O at 1.91 Å
Mn ×1 at 0.7789 0.5713 0.6494; neighbours 3 O at 1.89–1.92 Å, 3 F at 1.97–2.19 Å
Mn ×1 at 0.9419 0.8479 0.2151; neighbours 4 O at 1.87–2.13 Å, 2 F at 2.01–2.17 Å
Mn ×1 at 0.3628 0.7298 0.9291; neighbours 3 O at 1.87–1.92 Å, 3 F at 1.94–2.19 Å
Mn ×1 at 0.6360 0.2709 0.0656; neighbours 4 O at 1.84–2.06 Å, 2 F at 2.09–2.20 Å
Mn ×1 at 0.0725 0.1413 0.7889; neighbours 4 O at 1.82–2.04 Å, 2 F at 2.09–2.16 Å
Mn ×1 at 0.2225 0.4149 0.3563; neighbours 4 O at 1.85–2.02 Å, 2 F at 2.22 Å
O ×1 at 0.0715 0.6813 0.4296; neighbours 3 Mn at 1.92–2.02 Å, 1 Li at 2.04 Å
O ×1 at 0.4857 0.4711 0.8624; neighbours 3 Mn at 1.89–1.98 Å, 1 Li at 2.16 Å
O ×1 at 0.8012 0.9875 0.0143; neighbours 3 Mn at 1.87–2.06 Å, 1 Li at 2.09 Å
O ×1 at 0.9196 0.4173 0.8532; neighbours 3 Mn at 1.89–2.04 Å, 2 Li at 2.21–2.43 Å
O ×1 at 0.3443 0.1758 0.2639; neighbours 2 Mn at 1.84–1.91 Å, 2 Li at 1.99 Å
O ×1 at 0.0964 0.5690 0.1312; neighbours 3 Mn at 1.87–2.13 Å, 2 Li at 2.06–2.18 Å
O ×1 at 0.2338 0.9821 0.9993; neighbours 3 Mn at 1.90–2.02 Å, 1 Li at 2.20 Å
O ×1 at 0.3305 0.2792 0.5738; neighbours 2 Mn at 1.82–1.85 Å, 1 Li at 1.91 Å
F ×1 at 0.6308 0.7305 0.4391; neighbours 2 Mn at 1.97–2.01 Å, 1 Li at 2.00 Å
F ×1 at 0.1552 0.8532 0.7239; neighbours 2 Li at 1.93–1.97 Å, 2 Mn at 2.09–2.19 Å
F ×1 at 0.6608 0.8665 0.7272; neighbours 2 Li at 1.92–2.26 Å, 2 Mn at 1.94–2.19 Å
F ×1 at 0.8305 0.1582 0.2642; neighbours 2 Li at 1.92–2.08 Å, 2 Mn at 2.09–2.17 Å
F ×1 at 0.5668 0.5723 0.1354; neighbours 1 Li at 1.91 Å, 3 Mn at 2.18–2.22 Å
F ×1 at 0.8722 0.2727 0.5831; neighbours 1 Li at 1.86 Å, 3 Mn at 2.16–2.22 Å
Volume 128.7 Å³ per formula unit, formation energy -664 kcal/mol